Crystal structure (computed, from a machine-learned potential, ±0.05 eV/atom)

### TiVCN
Space group R3m (No. 160), 12 atoms in the conventional cell
Cell: a = 2.964 Å, c = 14.595 Å
Ti ×3 at 0.0000 0.0000 0.7488; neighbours 3 C at 2.10 Å, 3 N at 2.12 Å
V ×3 at 0.3333 0.6667 0.9189; neighbours 3 C at 2.07 Å, 3 N at 2.11 Å
C ×3 at 0.0000 0.0000 0.9982; neighbours 3 V at 2.07 Å, 3 Ti at 2.10 Å
N ×3 at 0.6667 0.3333 0.8340; neighbours 3 V at 2.11 Å, 3 Ti at 2.12 Å
Volume 37.0 Å³ per formula unit, formation energy -1.078 eV/atom

Crystal structures (±6 kJ/mol per atom)

### Tl2CN2
Space group P-1 (No. 2), 15 atoms in the conventional cell
Cell: a = 5.318 Å, b = 6.537 Å, c = 9.540 Å, α = 98.22 °, β = 98.18 °, γ = 113.78 °
Tl ×2 at 0.8172 0.1804 0.9506; neighbours 3 N at 2.55–2.69 Å
Tl ×2 at 0.8841 0.0680 0.3151; neighbours 3 N at 2.49–2.57 Å
Tl ×2 at 0.5847 0.4423 0.3229; neighbours 3 N at 2.51–2.62 Å
C ×2 at 0.7667 0.2348 0.6382; neighbours 2 N at 1.23 Å
C ×1 at 0.5000 0.5000 0.0000; neighbours 2 N at 1.24 Å
N ×2 at 0.5967 0.2619 0.7048; neighbours 1 C at 1.23 Å, 3 Tl at 2.51–2.69 Å
N ×2 at 0.7137 0.5028 0.0726; neighbours 1 C at 1.24 Å, 3 Tl at 2.55–2.62 Å
N ×2 at 0.9479 0.2082 0.5798; neighbours 1 C at 1.24 Å, 3 Tl at 2.49–2.57 Å
Volume 97.7 Å³ per formula unit, formation energy 128 kJ/mol

### Tm2C3N6
Space group C2/m (No. 12), 22 atoms in the conventional cell
Cell: a = 14.045 Å, b = 3.713 Å, c = 5.172 Å, β = 95.37 °
Tm ×4 at 0.6342 0.5000 0.5690; neighbours 7 N at 2.31–2.47 Å
C ×4 at 0.6715 0.0000 0.0943; neighbours 2 N at 1.21–1.25 Å
C ×2 at 0.0000 0.0000 0.0000; neighbours 2 N at 1.22 Å
N ×4 at 0.5122 0.5000 0.2375; neighbours 1 C at 1.22 Å, 2 Tm at 2.31–2.37 Å
N ×4 at 0.8095 0.5000 0.6657; neighbours 1 C at 1.25 Å, 3 Tm at 2.39–2.47 Å
N ×4 at 0.8437 0.5000 0.1391; neighbours 1 C at 1.21 Å, 2 Tm at 2.39 Å
Volume 134.3 Å³ per formula unit, formation energy -869 kJ/mol

### U2CN
Space group R-3m (No. 166), 12 atoms in the conventional cell
Cell: a = 3.482 Å, c = 16.917 Å
U ×6 at 0.3333 0.6667 0.9155; neighbours 3 N at 2.44 Å, 3 C at 2.47 Å
C ×3 at 0.3333 0.6667 0.6667; neighbours 6 U at 2.47 Å
N ×3 at 0.6667 0.3333 0.8333; neighbours 6 U at 2.44 Å
Volume 59.2 Å³ per formula unit, formation energy -383 kJ/mol
Same arrangement of atoms: LiInSe2, LiGaO2, MgMnO2, LiErS2

### VC8N6
Space group C2/m (No. 12), 30 atoms in the conventional cell
Cell: a = 12.975 Å, b = 7.557 Å, c = 4.970 Å, β = 94.10 °
V ×2 at 0.5000 0.5000 0.0000; neighbours 6 N at 2.11 Å
C ×4 at 0.3289 0.0000 0.7120; neighbours 3 C at 1.40 Å
C ×4 at 0.2229 0.0000 0.7509; neighbours 1 N at 1.16 Å, 1 C at 1.40 Å
C ×8 at 0.3834 0.8399 0.7382; neighbours 1 N at 1.16 Å, 1 C at 1.40 Å
N ×4 at 0.1359 0.0000 0.7911; neighbours 1 C at 1.16 Å, 1 V at 2.11 Å
N ×8 at 0.4277 0.7073 0.7697; neighbours 1 C at 1.16 Å, 1 V at 2.12 Å
Volume 243.0 Å³ per formula unit, formation energy 481 kJ/mol

### V2CN
Space group R-3m (No. 166), 12 atoms in the conventional cell
Cell: a = 2.921 Å, c = 14.345 Å
V ×6 at 0.0000 0.0000 0.2546; neighbours 3 C at 2.03 Å, 3 N at 2.11 Å, 3 V at 2.82 Å
C ×3 at 0.0000 0.0000 0.0000; neighbours 6 V at 2.03 Å
N ×3 at 0.3333 0.6667 0.1667; neighbours 6 V at 2.11 Å
Volume 35.3 Å³ per formula unit, formation energy -293 kJ/mol

### VC8N6
Space group Pmna (No. 53), 30 atoms in the conventional cell
Cell: a = 7.467 Å, b = 5.224 Å, c = 10.446 Å
V ×2 at 0.0000 0.5000 0.5000; neighbours 6 N at 2.10–2.12 Å
C ×4 at 0.5000 0.1161 0.7524; neighbours 1 N at 1.16 Å, 1 C at 1.40 Å
C ×4 at 0.5000 0.9242 0.6587; neighbours 3 C at 1.40 Å
C ×8 at 0.6600 0.8142 0.6158; neighbours 1 N at 1.16 Å, 1 C at 1.40 Å
N ×8 at 0.7897 0.7183 0.5776; neighbours 1 C at 1.16 Å, 1 V at 2.10 Å
N ×4 at 0.5000 0.2708 0.8323; neighbours 1 C at 1.16 Å, 1 V at 2.12 Å
Volume 203.7 Å³ per formula unit, formation energy 428 kJ/mol